# CaSn4S9 polymorphs (calculated, ±2 kcal/mol)

a) P-1, 355.3 Å³ per formula unit, energy above the lowest 0.0 kcal/mol
   Ca: 8 S at 2.84–3.60 Å
   Sn: 5 to 6 S at 2.35–3.33 Å
   S: 0 to 1 S at 2.11 Å, 2 to 3 Sn at 2.35–3.33 Å, 0 to 2 Ca at 2.84–3.60 Å
b) P321, 351.6 Å³ per formula unit, energy above the lowest 9.1 kcal/mol
   Ca: 6 S at 2.88–3.58 Å
   Sn: 5 to 6 S at 2.36–3.40 Å
   S: 2 to 3 Sn at 2.36–3.40 Å, 0 to 1 Ca at 2.88–3.58 Å
c) Pmmn, 388.9 Å³ per formula unit, energy above the lowest 4.4 kcal/mol
   Ca: 6 S at 2.78–3.01 Å
   Sn: 4 S at 2.34–2.47 Å
   S: 1 to 2 Sn at 2.34–2.47 Å, 0 to 2 Ca at 2.78–3.01 Å